Lowest-energy products of mixtures of solids, 0 K (computed)

3 GaN + 4 Ac ⟶ AcGa3 + 3 AcN
Formation energies (kcal/mol): GaN -31.5; Ac 0.0; AcGa3 -56.1; AcN -53.8.
ΔE = 1×(-56.1) + 3×(-53.8) − 3×(-31.5) − 4×(0.0) ≈ -123 ± 19 kcal/mol

DyF3 + Pb: no products of lower energy found